Crystal structures (calculated, from a machine-learned potential, ±5 kJ/mol per atom)

### MgBiW2O8
Space group P1 (No. 1), 12 atoms in the conventional cell
Cell: a = 5.269 Å, b = 5.959 Å, c = 6.308 Å, α = 106.51 °, β = 114.31 °, γ = 92.24 °
Mg ×1 at 0.6038 0.9715 0.3256
Bi ×1 at 0.9159 0.1481 0.9762
W ×1 at 0.1403 0.7739 0.3935
W ×1 at 0.6241 0.4847 0.4291
O ×1 at 0.8730 0.9275 0.1809
O ×1 at 0.3916 0.0272 0.6108
O ×1 at 0.8590 0.4532 0.2211
O ×1 at 0.4125 0.5738 0.5895
O ×1 at 0.3809 0.1995 0.1763
O ×1 at 0.8324 0.3132 0.5954
O ×1 at 0.8604 0.7937 0.5539
O ×1 at 0.3346 0.6603 0.1939
Volume 170.2 Å³ per formula unit, formation energy -2352 kJ/mol

### S
Space group P2_1/c (No. 14), 28 atoms in the conventional cell
Cell: a = 9.619 Å, b = 7.613 Å, c = 9.298 Å, β = 102.30 °
S ×4 at 0.3162 0.0910 0.0972
S ×4 at 0.4672 0.6074 0.6675
S ×4 at 0.0626 0.7809 0.0676
S ×4 at 0.2201 0.3765 0.7670
S ×4 at 0.7775 0.4087 0.8651
S ×4 at 0.6186 0.3156 0.9616
S ×4 at 0.9446 0.4228 0.2527
Volume 23.8 Å³ per formula unit, formation energy 2 kJ/mol

### TmNi3
Space group R-3m (No. 166), 36 atoms in the conventional cell
Cell: a = 4.910 Å, c = 24.081 Å
Tm ×6 at 0.0000 0.0000 0.8609
Tm ×3 at 0.0000 0.0000 0.0000
Ni ×18 at 0.0015 0.5007 0.9176
Ni ×6 at 0.0000 0.0000 0.6668
Ni ×3 at 0.6667 0.3333 0.8333
Volume 55.9 Å³ per formula unit, formation energy -163 kJ/mol

### KLi2MnCPO7
Space group P2_1 (No. 4), 26 atoms in the conventional cell
Cell: a = 5.147 Å, b = 6.533 Å, c = 9.005 Å, β = 96.37 °
K ×2 at 0.7876 0.4476 0.2720
Li ×2 at 0.7687 0.9794 0.1863
Li ×2 at 0.3764 0.1144 0.4221
Mn ×2 at 0.2671 0.7537 0.1309
P ×2 at 0.2580 0.2413 0.1033
C ×2 at 0.1146 0.7622 0.4323
O ×2 at 0.0285 0.1895 0.4752
O ×2 at 0.3599 0.7986 0.4680
O ×2 at 0.0145 0.8012 0.2955
O ×2 at 0.4079 0.0749 0.1998
O ×2 at 0.2826 0.4429 0.1893
O ×2 at 0.6317 0.7591 0.0477
O ×2 at 0.9659 0.1794 0.0731
Volume 150.5 Å³ per formula unit, formation energy -2902 kJ/mol

---

Crystal structures (±0.05 eV/atom)

Ba2Cu2Nd2Ti2O11
Space group P4/mmm (No. 123), 19 atoms in the conventional cell
Cell: a = 3.893 Å, c = 15.634 Å
Ba ×2 at 0.0000 0.0000 0.2329; neighbours 12 O at 2.78–3.09 Å
Nd ×1 at 0.0000 0.0000 0.0000; neighbours 8 O at 2.45 Å
Nd ×1 at 0.0000 0.0000 0.5000; neighbours 12 O at 2.63–2.75 Å
Ti ×2 at 0.5000 0.5000 0.6268; neighbours 6 O at 1.83–1.98 Å
Cu ×2 at 0.5000 0.5000 0.1069; neighbours 5 O at 1.95–2.33 Å
O ×4 at 0.0000 0.5000 0.6134; neighbours 2 Ti at 1.96 Å, 2 Nd at 2.63 Å, 2 Ba at 3.09 Å
O ×4 at 0.0000 0.5000 0.9043; neighbours 2 Cu at 1.95 Å, 2 Nd at 2.45 Å, 2 Ba at 2.90 Å
O ×2 at 0.5000 0.5000 0.2560; neighbours 1 Ti at 1.83 Å, 1 Cu at 2.33 Å, 4 Ba at 2.78 Å
O ×1 at 0.5000 0.5000 0.5000; neighbours 2 Ti at 1.98 Å, 4 Nd at 2.75 Å
Volume 236.9 Å³ per formula unit, formation energy −2.981 eV/atom

NaGdH2S2O9
Space group P3_221 (No. 154), 45 atoms in the conventional cell
Cell: a = 6.852 Å, c = 12.681 Å
Na ×3 at 0.4724 0.0000 0.1667; neighbours 8 O at 2.38–2.88 Å
Gd ×3 at 0.4356 0.0000 0.6667; neighbours 9 O at 2.39–2.48 Å
H ×6 at 0.0463 0.0937 0.6246; neighbours 1 O at 0.96 Å
S ×6 at 0.5578 0.5441 0.2420; neighbours 4 O at 1.46–1.48 Å
O ×6 at 0.5872 0.7581 0.6974; neighbours 1 S at 1.47 Å, 1 Gd at 2.39 Å, 1 Na at 2.88 Å
O ×6 at 0.4869 0.3538 0.1686; neighbours 1 S at 1.47 Å, 1 Na at 2.38 Å, 1 Gd at 2.48 Å
O ×6 at 0.7417 0.6146 0.8258; neighbours 1 S at 1.48 Å, 1 Na at 2.41 Å, 1 Gd at 2.46 Å
O ×6 at 0.6204 0.1255 0.3494; neighbours 1 S at 1.46 Å, 1 Gd at 2.41 Å, 1 Na at 2.50 Å
O ×3 at 0.0839 0.0000 0.6667; neighbours 2 H at 0.96 Å, 1 Gd at 2.41 Å
Volume 171.9 Å³ per formula unit, formation energy −2.106 eV/atom

Nd2CdTl
Space group Fm-3m (No. 225), 16 atoms in the conventional cell
Cell: a = 7.634 Å
Nd ×8 at 0.2500 0.7500 0.7500; neighbours 4 Tl at 3.31 Å, 4 Cd at 3.31 Å, 6 Nd at 3.82 Å
Tl ×4 at 0.0000 0.0000 0.0000; neighbours 8 Nd at 3.31 Å
Cd ×4 at 0.5000 0.5000 0.5000; neighbours 8 Nd at 3.31 Å
Volume 111.2 Å³ per formula unit, formation energy −0.477 eV/atom

YMoClO4
Space group C2/m (No. 12), 28 atoms in the conventional cell
Cell: a = 10.170 Å, b = 7.195 Å, c = 6.797 Å, β = 107.03 °
Y ×4 at 0.7792 0.0000 0.8924; neighbours 6 O at 2.27–2.54 Å, 2 Cl at 2.68–2.73 Å
Mo ×4 at 0.3628 0.0000 0.7304; neighbours 4 O at 1.73–1.79 Å
Cl ×4 at 0.9910 0.0000 0.2383; neighbours 2 Y at 2.68–2.73 Å
O ×8 at 0.6996 0.8106 0.1522; neighbours 1 Mo at 1.79 Å, 2 Y at 2.27–2.54 Å
O ×4 at 0.4580 0.0000 0.2027; neighbours 1 Mo at 1.74 Å, 1 Y at 2.31 Å
O ×4 at 0.2949 0.0000 0.4647; neighbours 1 Mo at 1.73 Å, 1 Y at 2.32 Å
Volume 118.9 Å³ per formula unit, formation energy −2.686 eV/atom

Au9In4
Space group P-43m (No. 215), 52 atoms in the conventional cell
Cell: a = 9.777 Å
In ×4 at 0.3723 0.3723 0.6277; neighbours 10 Au at 2.80–3.32 Å, 3 In at 3.53 Å
In ×12 at 0.9657 0.3103 0.6897; neighbours 11 Au at 2.77–3.13 Å
Au ×12 at 0.5275 0.1826 0.1826; neighbours 6 Au at 2.76–3.14 Å, 5 In at 2.80–2.93 Å
Au ×6 at 0.5000 0.8588 0.5000; neighbours 7 Au at 2.76–3.14 Å, 6 In at 2.82–3.13 Å
Au ×6 at 0.0000 0.3572 0.0000; neighbours 9 Au at 2.76–3.02 Å, 4 In at 3.09 Å
Au ×4 at 0.3351 0.3351 0.3351; neighbours 6 Au at 2.83–2.97 Å, 6 In at 2.91–2.96 Å
Au ×4 at 0.1086 0.1086 0.1086; neighbours 9 Au at 2.86–3.00 Å, 3 In at 2.88 Å
Au ×4 at 0.1762 0.8238 0.1762; neighbours 4 In at 2.77–3.32 Å, 9 Au at 2.90–3.01 Å
Volume 233.6 Å³ per formula unit, formation energy −0.152 eV/atom

Ca3Ga3Sn2O12
Space group Cc (No. 9), 160 atoms in the conventional cell
Cell: a = 12.496 Å, b = 17.778 Å, c = 10.743 Å, β = 124.40 °
Ca ×4 at 0.4981 0.6227 0.2530; neighbours 8 O at 2.32–2.82 Å
Ca ×4 at 0.4978 0.8717 0.7491; neighbours 8 O at 2.36–2.64 Å
Ca ×4 at 0.5494 0.8168 0.1154; neighbours 8 O at 2.36–2.72 Å
Ca ×4 at 0.6884 0.4378 0.3707; neighbours 8 O at 2.37–2.59 Å
Ca ×4 at 0.9286 0.6885 0.8690; neighbours 8 O at 2.39–2.52 Å
Ca ×4 at 0.8139 0.0602 0.6265; neighbours 8 O at 2.35–2.74 Å
Ga ×4 at 0.7499 0.6267 0.2438; neighbours 4 O at 1.82–1.92 Å
Ga ×4 at 0.7587 0.8744 0.7615; neighbours 4 O at 1.82–1.90 Å
Ga ×4 at 0.6883 0.9436 0.3746; neighbours 4 O at 1.83–1.89 Å
Ga ×4 at 0.8135 0.5600 0.6231; neighbours 4 O at 1.84–1.86 Å
Ga ×4 at 0.0596 0.8142 0.1184; neighbours 4 O at 1.84–1.87 Å
Ga ×4 at 0.4426 0.6875 0.8879; neighbours 4 O at 1.81–1.90 Å
Sn ×4 at 0.2545 0.7478 0.0108; neighbours 6 O at 2.01–2.15 Å
Sn ×4 at 0.9975 0.5028 0.4926; neighbours 6 O at 2.02–2.18 Å
Sn ×4 at 0.7449 0.7469 0.9921; neighbours 6 O at 2.01–2.20 Å
Sn ×4 at 0.0012 0.9976 0.5007; neighbours 6 O at 2.04–2.07 Å
O ×4 at 0.5887 0.7083 0.4699; neighbours 1 Ga at 1.87 Å, 1 Sn at 2.02 Å, 2 Ca at 2.46 Å
O ×4 at 0.9173 0.7938 0.5369; neighbours 1 Ga at 1.83 Å, 1 Sn at 2.03 Å, 2 Ca at 2.39–2.44 Å
O ×4 at 0.4391 0.7590 0.5806; neighbours 1 Ga at 1.85 Å, 1 Sn at 2.05 Å, 2 Ca at 2.39–2.52 Å
O ×4 at 0.6093 0.9827 0.9137; neighbours 1 Ga at 1.83 Å, 1 Sn at 2.02 Å, 2 Ca at 2.40–2.49 Å
O ×4 at 0.6951 0.7175 0.2889; neighbours 1 Ga at 1.92 Å, 1 Sn at 2.15 Å, 2 Ca at 2.46–2.82 Å
O ×4 at 0.8579 0.4403 0.3180; neighbours 1 Ga at 1.84 Å, 1 Sn at 2.02 Å, 2 Ca at 2.40–2.48 Å
O ×4 at 0.0571 0.7381 0.4200; neighbours 1 Ga at 1.83 Å, 1 Sn at 2.03 Å, 2 Ca at 2.37–2.49 Å
O ×4 at 0.8971 0.5139 0.0856; neighbours 1 Ga at 1.86 Å, 1 Sn at 2.02 Å, 2 Ca at 2.46–2.51 Å
O ×4 at 0.8269 0.7977 0.7153; neighbours 1 Ga at 1.82 Å, 1 Sn at 2.01 Å, 2 Ca at 2.40 Å
O ×4 at 0.6416 0.0619 0.6798; neighbours 1 Ga at 1.83 Å, 1 Sn at 2.07 Å, 2 Ca at 2.36–2.52 Å
O ×4 at 0.8596 0.0418 0.0235; neighbours 1 Ga at 1.83 Å, 1 Sn at 2.04 Å, 2 Ca at 2.36–2.51 Å
O ×4 at 0.6297 0.5557 0.2034; neighbours 1 Ga at 1.82 Å, 1 Sn at 2.07 Å, 2 Ca at 2.32–2.58 Å
O ×4 at 0.3607 0.8420 0.1159; neighbours 1 Ga at 1.86 Å, 1 Sn at 2.04 Å, 2 Ca at 2.40 Å
O ×4 at 0.6422 0.4617 0.9784; neighbours 1 Ga at 1.84 Å, 1 Sn at 2.04 Å, 2 Ca at 2.37–2.54 Å
O ×4 at 0.8679 0.9522 0.7979; neighbours 1 Ga at 1.82 Å, 1 Sn at 2.05 Å, 2 Ca at 2.35–2.48 Å
O ×4 at 0.1356 0.6506 0.9049; neighbours 1 Ga at 1.89 Å, 1 Sn at 2.14 Å, 2 Ca at 2.48–2.72 Å
O ×4 at 0.7673 0.3540 0.5896; neighbours 1 Ga at 1.82 Å, 1 Sn at 2.01 Å, 2 Ca at 2.40–2.47 Å
O ×4 at 0.7813 0.7977 0.1994; neighbours 1 Ga at 1.90 Å, 1 Sn at 2.20 Å, 2 Ca at 2.52–2.74 Å
O ×4 at 0.7286 0.1479 0.4061; neighbours 1 Ga at 1.84 Å, 1 Sn at 2.04 Å, 2 Ca at 2.41–2.51 Å
O ×4 at 0.7087 0.6895 0.8100; neighbours 1 Ga at 1.84 Å, 1 Sn at 2.02 Å, 2 Ca at 2.41–2.45 Å
O ×4 at 0.4170 0.8956 0.8977; neighbours 1 Ga at 1.83 Å, 1 Sn at 2.04 Å, 2 Ca at 2.36–2.41 Å
O ×4 at 0.9865 0.9074 0.3720; neighbours 1 Ga at 1.81 Å, 1 Sn at 2.06 Å, 2 Ca at 2.35–2.59 Å
O ×4 at 0.0913 0.6055 0.0850; neighbours 1 Ga at 1.90 Å, 1 Sn at 2.18 Å, 2 Ca at 2.52–2.64 Å
O ×4 at 0.5074 0.5891 0.6184; neighbours 1 Ga at 1.84 Å, 1 Sn at 2.04 Å, 2 Ca at 2.40–2.52 Å
Volume 246.1 Å³ per formula unit, formation energy −2.484 eV/atom

Mg2Si
Space group P1 (No. 1), 12 atoms in the conventional cell
Cell: a = 6.205 Å, b = 6.541 Å, c = 7.213 Å, α = 67.31 °, β = 74.85 °, γ = 65.40 °
Mg ×1 at 0.1309 0.0891 0.1986; neighbours 4 Si at 2.64–2.85 Å, 7 Mg at 3.09–3.51 Å
Mg ×1 at 0.7825 0.4773 0.7872; neighbours 4 Si at 2.76–2.90 Å, 8 Mg at 3.08–3.52 Å
Mg ×1 at 0.8541 0.9996 0.6376; neighbours 4 Si at 2.72–2.83 Å, 8 Mg at 3.09–3.51 Å
Mg ×1 at 0.6266 0.6983 0.1304; neighbours 3 Si at 2.78–2.92 Å, 6 Mg at 3.07–3.40 Å
Mg ×1 at 0.3155 0.0008 0.7234; neighbours 3 Si at 2.72–2.97 Å, 8 Mg at 3.00–3.51 Å
Mg ×1 at 0.3202 0.5692 0.5406; neighbours 3 Si at 2.84–2.97 Å, 8 Mg at 3.09–3.52 Å
Mg ×1 at 0.1708 0.5839 0.9886; neighbours 3 Si at 2.65–2.98 Å, 7 Mg at 2.98–3.52 Å
Mg ×1 at 0.5276 0.2353 0.2729; neighbours 4 Si at 2.77–2.90 Å, 8 Mg at 2.98–3.49 Å
Si ×1 at 0.4849 0.1963 0.8978; neighbours 1 Si at 2.42 Å, 8 Mg at 2.67–2.90 Å
Si ×1 at 0.8756 0.0061 0.0137; neighbours 2 Si at 2.42–2.48 Å, 7 Mg at 2.64–2.97 Å
Si ×1 at 0.0483 0.3615 0.4291; neighbours 1 Si at 2.42 Å, 7 Mg at 2.70–2.98 Å
Si ×1 at 0.8633 0.7823 0.3800; neighbours 2 Si at 2.42–2.48 Å, 6 Mg at 2.72–2.92 Å
Volume 61.0 Å³ per formula unit, formation energy 0.048 eV/atom

MgDy2Se4
Space group Imma (No. 74), 28 atoms in the conventional cell
Cell: a = 8.487 Å, b = 9.248 Å, c = 9.275 Å
Dy ×4 at 0.0000 0.7500 0.3029; neighbours 6 Se at 2.79–2.91 Å
Dy ×4 at 0.2500 0.2500 0.2500; neighbours 6 Se at 2.82 Å
Mg ×4 at 0.5000 0.5000 0.5000; neighbours 6 Se at 2.62–2.93 Å
Se ×8 at 0.7053 0.7500 0.4488; neighbours 3 Dy at 2.82–2.91 Å, 2 Mg at 2.93 Å
Se ×8 at 0.5000 0.0504 0.2215; neighbours 1 Mg at 2.62 Å, 3 Dy at 2.79–2.82 Å
Volume 182.0 Å³ per formula unit, formation energy −1.939 eV/atom